## Crystal structure (calculated, machine-learned potential, ±5 kJ/mol per atom)

### MgYbGe
Space group Pnma (No. 62), 12 atoms in the conventional cell
Cell: a = 7.402 Å, b = 4.405 Å, c = 8.359 Å
Yb ×4 at 0.4782 0.2500 0.8197
Mg ×4 at 0.3558 0.2500 0.4376
Ge ×4 at 0.2339 0.2500 0.1161
Volume 68.1 Å³ per formula unit, formation energy -181 kJ/mol